# XSbO4 in P2_1/c (No. 14): X = Pr, Nd, Sm, Eu, Tb, Dy, Ho, Er, Tm and Lu (computed, ±3 kJ/mol per atom)

| compound | a (Å) | b (Å) | c (Å) | β (°) | volume per formula unit (Å³) | X–O distance (Å) | formation energy (kJ/mol) |
| --- | --- | --- | --- | --- | --- | --- | --- |
| PrSbO4 | 7.629 | 5.497 | 7.637 | 100.7 | 78.7 | 2.31 | -1535 |
| NdSbO4 | 7.609 | 5.468 | 7.606 | 100.3 | 77.8 | 2.29 | -1540 |
| SmSbO4 | 7.584 | 5.419 | 7.549 | 99.7 | 76.5 | 2.27 | -1542 |
| EuSbO4 | 7.580 | 5.397 | 7.524 | 99.5 | 75.9 | 2.25 | -1457 |
| TbSbO4 | 7.547 | 5.356 | 7.477 | 99.1 | 74.6 | 2.23 | -1559 |
| DySbO4 | 7.535 | 5.337 | 7.457 | 98.9 | 74.1 | 2.21 | -1566 |
| HoSbO4 | 7.518 | 5.316 | 7.436 | 98.7 | 73.4 | 2.20 | -1573 |
| ErSbO4 | 7.504 | 5.300 | 7.422 | 98.6 | 73.0 | 2.19 | -1578 |
| TmSbO4 | 7.495 | 5.283 | 7.402 | 98.5 | 72.5 | 2.18 | -1576 |
| LuSbO4 | 7.483 | 5.248 | 7.367 | 98.4 | 71.6 | 2.16 | -1572 |

* * *

# RTaO4 in P2/c (No. 13): R = Nd, Gd, Tb and Dy (±0.7 kcal/mol per atom)

NdTaO4: a 5.217 Å; b 5.561 Å; c 5.398 Å; β 96.8 °; energy of formation -489 kcal/mol. GdTaO4: a 5.149 Å; b 5.476 Å; c 5.336 Å; β 96.7 °; energy of formation -491 kcal/mol. TbTaO4: a 5.125 Å; b 5.453 Å; c 5.318 Å; β 96.7 °; energy of formation -493 kcal/mol. DyTaO4: a 5.105 Å; b 5.443 Å; c 5.302 Å; β 96.7 °; energy of formation -494 kcal/mol.

* * *

# ATaO4 in C2/c (No. 15): A = Nd, Sm, Eu, Gd, Tb, Dy, Ho, Er, Yb and Lu (±0.03 eV/atom)

- NdTaO4: a 7.091 Å, b 11.167 Å, c 5.093 Å, β 129.6 °, volume per formula unit 77.7 Å³, A–O distance 2.36 Å, formation energy -3.528 eV/atom
- SmTaO4: a 7.043 Å, b 11.078 Å, c 5.076 Å, β 129.9 °, volume per formula unit 76.0 Å³, A–O distance 2.34 Å, formation energy -3.531 eV/atom
- EuTaO4: a 7.028 Å, b 11.044 Å, c 5.072 Å, β 130.0 °, volume per formula unit 75.3 Å³, A–O distance 2.33 Å, formation energy -3.387 eV/atom
- GdTaO4: a 7.008 Å, b 11.009 Å, c 5.066 Å, β 130.1 °, volume per formula unit 74.7 Å³, A–O distance 2.32 Å, formation energy -3.543 eV/atom
- TbTaO4: a 6.977 Å, b 10.959 Å, c 5.051 Å, β 130.2 °, volume per formula unit 73.7 Å³, A–O distance 2.30 Å, formation energy -3.556 eV/atom
- DyTaO4: a 6.954 Å, b 10.929 Å, c 5.043 Å, β 130.3 °, volume per formula unit 73.0 Å³, A–O distance 2.29 Å, formation energy -3.564 eV/atom
- HoTaO4: a 6.938 Å, b 10.888 Å, c 5.036 Å, β 130.5 °, volume per formula unit 72.4 Å³, A–O distance 2.28 Å, formation energy -3.575 eV/atom
- ErTaO4: a 6.923 Å, b 10.860 Å, c 5.029 Å, β 130.6 °, volume per formula unit 71.8 Å³, A–O distance 2.27 Å, formation energy -3.582 eV/atom
- YbTaO4: a 6.897 Å, b 10.796 Å, c 5.015 Å, β 130.7 °, volume per formula unit 70.7 Å³, A–O distance 2.25 Å, formation energy -3.463 eV/atom
- LuTaO4: a 6.879 Å, b 10.767 Å, c 5.010 Å, β 130.8 °, volume per formula unit 70.2 Å³, A–O distance 2.25 Å, formation energy -3.569 eV/atom